Crystal structures (calculated, machine-learned potential, ±0.03 eV per atom)

### Zn8P18N36Cl3
Space group C2 (No. 5), 130 atoms in the conventional cell
Cell: a = 25.821 Å, b = 8.327 Å, c = 8.184 Å, β = 107.90 °
Zn ×4 at 0.3926 0.4874 0.0697
Zn ×4 at 0.0559 0.8435 0.3851
Zn ×4 at 0.3950 0.8495 0.7117
Zn ×4 at 0.2254 0.3450 0.0478
P ×4 at 0.0010 0.1656 0.7495
P ×4 at 0.3331 0.1627 0.0832
P ×4 at 0.1668 0.6675 0.4163
P ×2 at 0.5000 0.4160 0.0000
P ×4 at 0.3347 0.9111 0.3309
P ×4 at 0.4180 0.6662 0.4169
P ×4 at 0.2508 0.1678 0.7478
P ×4 at 0.0831 0.6673 0.0848
P ×4 at 0.3345 0.4099 0.3345
P ×2 at 0.0000 0.4111 0.0000
N ×4 at 0.4711 0.5233 0.1119
N ×4 at 0.3074 0.0365 0.4313
N ×4 at 0.1394 0.5269 0.7781
N ×4 at 0.3799 0.5237 0.2949
N ×4 at 0.2080 0.0378 0.6287
N ×4 at 0.0433 0.5347 0.9637
N ×4 at 0.3792 0.2529 0.0175
N ×4 at 0.2151 0.7436 0.3621
N ×4 at 0.0478 0.2460 0.6911
N ×4 at 0.3042 0.3040 0.1650
N ×4 at 0.1368 0.8037 0.4972
N ×4 at 0.4709 0.8004 0.8350
N ×4 at 0.3789 0.8004 0.4663
N ×4 at 0.2124 0.3006 0.8000
N ×4 at 0.0471 0.8085 0.1342
N ×4 at 0.3803 0.0796 0.7393
N ×4 at 0.2139 0.5785 0.0745
N ×4 at 0.0478 0.0803 0.4034
Cl ×4 at 0.3397 0.6861 0.8599
Cl ×2 at 0.0000 0.6971 0.5000
Volume 837.2 Å³ per formula unit, formation energy -25.94 eV per formula unit

---

### Ba7Al6Te16
Space group P1 (No. 1), 58 atoms in the conventional cell
Cell: a = 6.778 Å, b = 7.407 Å, c = 43.206 Å, α = 93.56 °, β = 90.68 °, γ = 107.45 °
Ba ×1 at 0.3359 0.4848 0.0080
Ba ×1 at 0.3331 0.6486 0.2325
Ba ×1 at 0.3087 0.5722 0.1213
Ba ×1 at 0.9446 0.1782 0.3468
Ba ×1 at 0.8345 0.1714 0.2448
Ba ×1 at 0.3636 0.7016 0.4768
Ba ×1 at 0.3389 0.7446 0.3671
Ba ×1 at 0.7830 0.2355 0.6057
Ba ×1 at 0.7614 0.2983 0.4934
Ba ×1 at 0.1960 0.7820 0.7383
Ba ×1 at 0.1822 0.8278 0.6227
Ba ×1 at 0.4871 0.3140 0.8933
Ba ×1 at 0.6106 0.3875 0.7488
Ba ×1 at 0.0437 0.7407 0.9000
Al ×1 at 0.7073 0.2767 0.0737
Al ×1 at 0.0797 0.9822 0.1745
Al ×1 at 0.6205 0.4650 0.4194
Al ×1 at 0.6162 0.4909 0.3045
Al ×1 at 0.0444 0.9982 0.5487
Al ×1 at 0.0529 0.0332 0.4349
Al ×1 at 0.4646 0.5383 0.6773
Al ×1 at 0.4728 0.5644 0.5639
Al ×1 at 0.6688 0.9489 0.8487
Al ×1 at 0.8826 0.0871 0.6930
Al ×1 at 0.2565 0.5450 0.8232
Al ×1 at 0.8179 0.1280 0.9548
Te ×1 at 0.4099 0.0577 0.0325
Te ×1 at 0.8310 0.6844 0.1411
Te ×1 at 0.0627 0.2442 0.0653
Te ×1 at 0.7315 0.6328 0.0723
Te ×1 at 0.3778 0.2459 0.2633
Te ×1 at 0.4649 0.9912 0.1753
Te ×1 at 0.0392 0.3091 0.1765
Te ×1 at 0.4423 0.0578 0.1119
Te ×1 at 0.8688 0.8002 0.3889
Te ×1 at 0.0091 0.5373 0.3004
Te ×1 at 0.5968 0.8383 0.3005
Te ×1 at 0.8722 0.7384 0.2136
Te ×1 at 0.2862 0.3271 0.5181
Te ×1 at 0.4410 0.0540 0.4316
Te ×1 at 0.0224 0.3769 0.4243
Te ×1 at 0.4858 0.3185 0.3572
Te ×1 at 0.7055 0.8574 0.6458
Te ×1 at 0.8609 0.5855 0.5600
Te ×1 at 0.4443 0.9079 0.5535
Te ×1 at 0.9045 0.8583 0.4859
Te ×1 at 0.1272 0.3711 0.7718
Te ×1 at 0.2753 0.1146 0.6894
Te ×1 at 0.8713 0.4404 0.6824
Te ×1 at 0.3236 0.3874 0.6145
Te ×1 at 0.5935 0.8804 0.9080
Te ×1 at 0.6731 0.6053 0.8294
Te ×1 at 0.2887 0.9199 0.8278
Te ×1 at 0.7271 0.9203 0.7436
Te ×1 at 0.1896 0.1134 0.9508
Te ×1 at 0.7997 0.4695 0.9596
Te ×1 at 0.9960 0.2899 0.8623
Te ×1 at 0.6956 0.9202 0.0009
Volume 1032.1 Å³ per formula unit, formation energy -32.79 eV per formula unit